# Lowest-energy products of mixtures of solids, 0 K (calculated)

Np2Se5 + 5 Eu ⟶ 2 Np + 5 EuSe   -1333 ± 40 kJ/mol
SmF3 + SnF2: no products of lower energy found
ErCl3 + CeCl3: no products of lower energy found
Co2S3 + PdS: no products of lower energy found
ReSe2 + Bi: no products of lower energy found
SnTe + 5 Cu ⟶ Cu3Sn + Cu2Te   -15 ± 30 kJ/mol


# Polymorphs of NpSe3 (±3 kJ/mol)

a) P2_1/m, 106.0 Å³ per formula unit, relative energy 0.0 kJ/mol; a = 5.625 Å, b = 4.036 Å, c = 9.418 Å, β = 97.4 °
   Np (0.282, 0.750, 0.154): 8 Se at 2.87–2.94 Å
   Se (0.465, 0.750, 0.669): 1 Se at 2.34 Å, 2 Np at 2.88 Å
   Se (0.764, 0.750, 0.065): 4 Np at 2.87–2.94 Å
   Se (0.880, 0.750, 0.661): 1 Se at 2.34 Å, 2 Np at 2.89 Å
b) P1, 100.4 Å³ per formula unit, relative energy 50.3 kJ/mol; a = 3.894 Å, b = 3.894 Å, c = 7.157 Å, α = 105.5 °, β = 105.7 °, γ = 90.0 °
   Np (0.059, 0.059, 0.117): 8 Se at 2.93–2.99 Å
   Se (0.229, 0.728, 0.459): 4 Se at 2.75 Å, 2 Np at 2.99 Å
   Se (0.729, 0.228, 0.459): 4 Se at 2.75 Å, 2 Np at 2.99 Å
   Se (0.484, 0.485, 0.966): 4 Np at 2.93 Å